Relaxed crystal structures (calculated, ±0.05 eV/atom)

Er5B2O6F9
Space group C2/c (No. 15), 88 atoms in the conventional cell
Cell: a = 20.275 Å, b = 6.036 Å, c = 8.185 Å, β = 100.20 °
Er ×8 at 0.8060 0.6198 0.6808; neighbours 5 F at 2.19–2.38 Å, 4 O at 2.31–2.54 Å
Er ×8 at 0.8903 0.8894 0.0954; neighbours 6 F at 2.22–2.85 Å, 3 O at 2.29–2.40 Å
Er ×4 at 0.5000 0.1064 0.7500; neighbours 5 F at 2.28–2.57 Å, 4 O at 2.31–2.33 Å
B ×8 at 0.8886 0.4034 0.9384; neighbours 3 O at 1.36–1.39 Å
O ×8 at 0.9090 0.2605 0.0666; neighbours 1 B at 1.36 Å, 3 Er at 2.29–2.54 Å
O ×8 at 0.8409 0.5596 0.9615; neighbours 1 B at 1.39 Å, 3 Er at 2.31–2.40 Å
O ×8 at 0.9069 0.6042 0.2844; neighbours 1 B at 1.38 Å, 3 Er at 2.30–2.47 Å
F ×8 at 0.7893 0.9242 0.5193; neighbours 3 Er at 2.25–2.32 Å
F ×8 at 0.8678 0.0753 0.3158; neighbours 3 Er at 2.24–2.38 Å
F ×4 at 0.5000 0.4848 0.7500; neighbours 3 Er at 2.28–2.48 Å
F ×8 at 0.7753 0.2762 0.7126; neighbours 3 Er at 2.19–2.85 Å
F ×8 at 0.9686 0.6790 0.0166; neighbours 3 Er at 2.22–2.57 Å
Volume 246.4 Å³ per formula unit, formation energy -3.979 eV/atom

KPrInHfO6
Space group P1 (No. 1), 10 atoms in the conventional cell
Cell: a = 5.787 Å, b = 5.799 Å, c = 5.823 Å, α = 62.28 °, β = 60.60 °, γ = 60.34 °
K ×1 at 0.2629 0.2311 0.2689; neighbours 12 O at 2.69–3.50 Å
Pr ×1 at 0.7876 0.6299 0.8713; neighbours 6 O at 2.15–2.37 Å
Hf ×1 at 0.0150 0.9828 0.0001; neighbours 6 O at 1.99–2.27 Å
In ×1 at 0.4941 0.5008 0.5143; neighbours 6 O at 2.09–2.30 Å
O ×1 at 0.1314 0.8057 0.7050; neighbours 1 Hf at 2.07 Å, 1 In at 2.15 Å, 1 Pr at 2.27 Å, 2 K at 2.69–3.50 Å
O ×1 at 0.7914 0.2416 0.2480; neighbours 1 Hf at 2.07 Å, 1 In at 2.15 Å, 1 Pr at 2.30 Å, 2 K at 2.76–3.03 Å
O ×1 at 0.7201 0.3552 0.7787; neighbours 1 In at 2.11 Å, 1 Pr at 2.15 Å, 1 Hf at 2.27 Å, 2 K at 2.87–3.13 Å
O ×1 at 0.3282 0.7195 0.1506; neighbours 1 Hf at 1.99 Å, 1 Pr at 2.27 Å, 1 In at 2.30 Å, 2 K at 2.76–3.15 Å
O ×1 at 0.2231 0.2703 0.7548; neighbours 1 Hf at 2.09 Å, 1 In at 2.09 Å, 1 Pr at 2.37 Å, 2 K at 2.83–3.01 Å
O ×1 at 0.7460 0.7632 0.2083; neighbours 1 Hf at 2.05 Å, 1 In at 2.18 Å, 1 Pr at 2.30 Å, 2 K at 2.78–3.08 Å
Volume 141.4 Å³ per formula unit, formation energy -2.748 eV/atom

Ti2SnP3O12
Space group R3c (No. 161), 108 atoms in the conventional cell
Cell: a = 8.408 Å, c = 23.253 Å
Ti ×6 at 0.0000 0.0000 0.1489; neighbours 6 O at 1.92–1.96 Å
Ti ×6 at 0.3333 0.6667 0.0127; neighbours 6 O at 1.94–2.09 Å
Sn ×6 at 0.6667 0.3333 0.3112; neighbours 3 O at 2.22 Å
P ×18 at 0.9526 0.3312 0.0849; neighbours 4 O at 1.51–1.55 Å
O ×18 at 0.8384 0.0604 0.3033; neighbours 1 P at 1.51 Å, 1 Ti at 1.94 Å
O ×18 at 0.9566 0.1560 0.0989; neighbours 1 P at 1.53 Å, 1 Ti at 1.92 Å
O ×18 at 0.1526 0.4884 0.0746; neighbours 1 P at 1.55 Å, 1 Ti at 2.09 Å, 1 Sn at 2.22 Å
O ×18 at 0.0349 0.8287 0.1975; neighbours 1 P at 1.52 Å, 1 Ti at 1.96 Å
Volume 237.3 Å³ per formula unit, formation energy -2.661 eV/atom

SrP2S2O9
Space group P-1 (No. 2), 28 atoms in the conventional cell
Cell: a = 7.614 Å, b = 8.171 Å, c = 8.802 Å, α = 62.98 °, β = 64.77 °, γ = 79.03 °
Sr ×2 at 0.2398 0.8075 0.6123; neighbours 9 O at 2.56–3.16 Å, 1 S at 3.46 Å
P ×2 at 0.0705 0.8640 0.2396; neighbours 3 O at 1.47–1.57 Å, 1 S at 2.15 Å
P ×2 at 0.8353 0.8040 0.0756; neighbours 3 O at 1.49–1.66 Å, 1 S at 1.91 Å
S ×2 at 0.6138 0.6450 0.2224; neighbours 1 P at 1.91 Å, 1 Sr at 3.46 Å
S ×2 at 0.1793 0.5888 0.3326; neighbours 1 O at 1.52 Å, 1 P at 2.15 Å
O ×2 at 0.8829 0.8578 0.2122; neighbours 2 P at 1.56–1.64 Å
O ×2 at 0.2236 0.9849 0.0455; neighbours 2 P at 1.57–1.66 Å
O ×2 at 0.0205 0.7588 0.9479; neighbours 1 P at 1.49 Å, 1 Sr at 2.58 Å
O ×2 at 0.5845 0.7139 0.6005; neighbours 1 O at 1.33 Å, 1 Sr at 2.56 Å
O ×2 at 0.1310 0.5556 0.5304; neighbours 1 S at 1.52 Å, 1 Sr at 2.82 Å
O ×2 at 0.4888 0.9543 0.6748; neighbours 1 O at 1.36 Å, 2 Sr at 2.66–2.77 Å
O ×2 at 0.0289 0.9273 0.3839; neighbours 1 P at 1.47 Å, 2 Sr at 2.68–2.82 Å
O ×2 at 0.6317 0.8300 0.6450; neighbours 2 O at 1.33–1.36 Å, 2 Sr at 2.82–3.16 Å
O ×2 at 0.4288 0.5455 0.9968; neighbours 1 O at 1.20 Å
Volume 220.7 Å³ per formula unit, formation energy -1.317 eV/atom

Pr5GaTi4O17
Space group Pc (No. 7), 108 atoms in the conventional cell
Cell: a = 7.691 Å, b = 5.446 Å, c = 31.344 Å, β = 97.11 °
Pr ×2 at 0.8573 0.1495 0.7188; neighbours 7 O at 2.30–2.48 Å
Pr ×2 at 0.1448 0.6568 0.7823; neighbours 7 O at 2.31–2.48 Å
Pr ×2 at 0.6969 0.2566 0.9049; neighbours 12 O at 2.42–3.31 Å
Pr ×2 at 0.2984 0.7456 0.5939; neighbours 12 O at 2.40–3.26 Å
Pr ×2 at 0.3573 0.2095 0.7053; neighbours 10 O at 2.37–3.24 Å
Pr ×2 at 0.6415 0.7139 0.7995; neighbours 10 O at 2.38–3.35 Å
Pr ×2 at 0.2174 0.2466 0.9157; neighbours 12 O at 2.28–3.32 Å
Pr ×2 at 0.7876 0.7352 0.5830; neighbours 12 O at 2.31–3.33 Å
Pr ×2 at 0.2579 0.7567 0.0035; neighbours 12 O at 2.31–3.21 Å
Pr ×2 at 0.7398 0.2518 0.4936; neighbours 12 O at 2.35–3.27 Å
Ti ×2 at 0.9155 0.2167 0.8230; neighbours 6 O at 1.83–2.19 Å
Ti ×2 at 0.0830 0.7092 0.6767; neighbours 6 O at 1.82–2.21 Å
Ti ×2 at 0.9535 0.7458 0.9067; neighbours 6 O at 1.81–2.19 Å
Ti ×2 at 0.0470 0.2346 0.5927; neighbours 6 O at 1.81–2.17 Å
Ti ×2 at 0.9987 0.2545 0.9994; neighbours 6 O at 1.92–1.99 Å
Ti ×2 at 0.4073 0.2164 0.8225; neighbours 6 O at 1.79–2.13 Å
Ti ×2 at 0.5919 0.7046 0.6786; neighbours 6 O at 1.76–2.26 Å
Ti ×2 at 0.5443 0.2354 0.5932; neighbours 6 O at 1.81–2.17 Å
Ga ×2 at 0.5002 0.2546 0.9998; neighbours 6 O at 1.93–2.01 Å
Ga ×2 at 0.4546 0.7431 0.9066; neighbours 6 O at 1.90–2.20 Å
O ×2 at 0.7145 0.8189 0.9189; neighbours 1 Ti at 1.96 Å, 1 Ga at 2.03 Å, 3 Pr at 2.36–3.09 Å
O ×2 at 0.2886 0.3117 0.5802; neighbours 2 Ti at 1.99 Å, 3 Pr at 2.40–3.11 Å
O ×2 at 0.5077 0.4674 0.9490; neighbours 2 Ga at 1.98–2.01 Å, 4 Pr at 2.42–3.15 Å
O ×2 at 0.4938 0.9608 0.5518; neighbours 1 Ti at 1.99 Å, 1 Ga at 2.01 Å, 4 Pr at 2.42–3.21 Å
O ×2 at 0.9410 0.4635 0.9500; neighbours 2 Ti at 1.93–2.06 Å, 4 Pr at 2.48–3.21 Å
O ×2 at 0.0568 0.9575 0.5511; neighbours 2 Ti at 1.99 Å, 4 Pr at 2.44–3.27 Å
O ×2 at 0.0851 0.4434 0.7121; neighbours 1 Ti at 1.82 Å, 3 Pr at 2.40–2.48 Å
O ×2 at 0.9160 0.9474 0.7881; neighbours 1 Ti at 1.83 Å, 3 Pr at 2.39–2.53 Å
O ×2 at 0.8693 0.4359 0.7786; neighbours 1 Ti at 1.83 Å, 3 Pr at 2.43–2.46 Å
O ×2 at 0.1285 0.9311 0.7209; neighbours 1 Ti at 1.84 Å, 3 Pr at 2.39–2.43 Å
O ×2 at 0.6673 0.1517 0.8290; neighbours 2 Ti at 1.97–2.02 Å, 3 Pr at 2.43–3.20 Å
O ×2 at 0.3348 0.6494 0.6707; neighbours 2 Ti at 1.98 Å, 3 Pr at 2.45–3.24 Å
O ×2 at 0.6270 0.4204 0.7053; neighbours 1 Ti at 1.76 Å, 3 Pr at 2.30–3.35 Å
O ×2 at 0.3729 0.9349 0.7931; neighbours 1 Ti at 1.79 Å, 3 Pr at 2.31–3.12 Å
O ×2 at 0.9782 0.5395 0.0360; neighbours 2 Ti at 1.95–2.17 Å, 4 Pr at 2.41–3.26 Å
O ×2 at 0.0177 0.0328 0.4648; neighbours 2 Ti at 1.92–2.19 Å, 4 Pr at 2.38–3.31 Å
O ×2 at 0.5561 0.5409 0.0363; neighbours 1 Ga at 1.95 Å, 1 Ti at 2.17 Å, 4 Pr at 2.35–3.24 Å
O ×2 at 0.4460 0.0324 0.4644; neighbours 2 Ga at 1.93–2.20 Å, 4 Pr at 2.31–3.25 Å
O ×2 at 0.1242 0.0337 0.6369; neighbours 2 Ti at 1.81–2.21 Å, 3 Pr at 2.55–3.33 Å
O ×2 at 0.8795 0.5396 0.8627; neighbours 2 Ti at 1.81–2.19 Å, 3 Pr at 2.56–3.32 Å
O ×2 at 0.4041 0.4251 0.7738; neighbours 1 Ti at 1.90 Å, 3 Pr at 2.40–2.47 Å
O ×2 at 0.5968 0.9162 0.7256; neighbours 1 Ti at 1.87 Å, 3 Pr at 2.40–2.55 Å
O ×2 at 0.2034 0.6859 0.9137; neighbours 1 Ti at 1.93 Å, 1 Ga at 2.00 Å, 3 Pr at 2.40–3.06 Å
O ×2 at 0.7943 0.1805 0.5890; neighbours 2 Ti at 1.96 Å, 3 Pr at 2.43–3.03 Å
O ×2 at 0.5118 0.0376 0.6381; neighbours 2 Ti at 1.81–2.26 Å, 3 Pr at 2.57–3.33 Å
O ×2 at 0.4906 0.5304 0.8599; neighbours 1 Ga at 1.91 Å, 1 Ti at 2.13 Å, 3 Pr at 2.49–3.28 Å
O ×2 at 0.5772 0.5505 0.6191; neighbours 2 Ti at 1.90–2.04 Å, 2 Pr at 2.31–2.44 Å
O ×2 at 0.4201 0.0556 0.8802; neighbours 1 Ga at 1.90 Å, 1 Ti at 2.00 Å, 2 Pr at 2.28–2.43 Å
O ×2 at 0.1650 0.3038 0.8306; neighbours 2 Ti at 1.96 Å, 2 Pr at 2.44–2.67 Å
O ×2 at 0.8339 0.7959 0.6687; neighbours 2 Ti at 1.96–1.99 Å, 2 Pr at 2.48–2.68 Å
O ×2 at 0.2461 0.3194 0.9988; neighbours 1 Ti at 1.94 Å, 1 Ga at 1.98 Å, 4 Pr at 2.39–3.07 Å
O ×2 at 0.7538 0.8159 0.5030; neighbours 1 Ti at 1.94 Å, 1 Ga at 1.98 Å, 4 Pr at 2.39–3.09 Å
O ×2 at 0.0392 0.5471 0.6193; neighbours 2 Ti at 1.90–2.00 Å, 2 Pr at 2.35–2.48 Å
O ×2 at 0.9638 0.0554 0.8807; neighbours 2 Ti at 1.88–2.00 Å, 2 Pr at 2.36–2.53 Å
Volume 325.7 Å³ per formula unit, formation energy -3.516 eV/atom

LiV4OF11
Space group P1 (No. 1), 34 atoms in the conventional cell
Cell: a = 5.355 Å, b = 8.966 Å, c = 8.983 Å, α = 68.52 °, β = 86.59 °, γ = 85.79 °
Li ×1 at 0.4085 0.8590 0.8613; neighbours 4 F at 1.90–2.30 Å, 1 O at 1.94 Å
Li ×1 at 0.0915 0.8959 0.3982; neighbours 5 F at 1.91–2.23 Å, 1 O at 1.98 Å
V ×1 at 0.4957 0.4976 0.0007; neighbours 6 F at 1.90–1.99 Å
V ×1 at 0.5002 0.2492 0.7552; neighbours 6 F at 1.90–2.00 Å
V ×1 at 0.9835 0.7542 0.7379; neighbours 1 O at 1.81 Å, 5 F at 1.95–2.02 Å
V ×1 at 0.5300 0.9977 0.4997; neighbours 1 O at 1.81 Å, 5 F at 1.94–2.03 Å
V ×1 at 0.9906 0.4996 0.5024; neighbours 6 F at 1.90–1.98 Å
V ×1 at 0.0021 0.2540 0.2516; neighbours 6 F at 1.90–1.98 Å
V ×1 at 0.4900 0.7532 0.2367; neighbours 1 O at 1.81 Å, 5 F at 1.96–2.03 Å
V ×1 at 0.0172 0.9937 0.0060; neighbours 1 O at 1.81 Å, 5 F at 1.92–2.02 Å
O ×1 at 0.8176 0.8773 0.5615; neighbours 2 V at 1.81 Å, 1 Li at 1.98 Å
O ×1 at 0.3062 0.8735 0.0666; neighbours 2 V at 1.81 Å, 1 Li at 1.94 Å
F ×1 at 0.0331 0.9259 0.8163; neighbours 2 V at 1.95–2.00 Å, 1 Li at 2.08 Å
F ×1 at 0.1949 0.6293 0.9282; neighbours 2 V at 1.92–2.02 Å, 1 Li at 2.30 Å
F ×1 at 0.6672 0.6969 0.8735; neighbours 1 Li at 1.91 Å, 2 V at 1.99–2.01 Å
F ×1 at 0.9904 0.5607 0.6872; neighbours 2 V at 1.93–1.95 Å
F ×1 at 0.1946 0.1864 0.8783; neighbours 2 V at 1.92–1.97 Å
F ×1 at 0.3088 0.8229 0.6167; neighbours 2 V at 1.97–2.01 Å, 1 Li at 2.20 Å
F ×1 at 0.5021 0.4370 0.8189; neighbours 2 V at 1.90–1.97 Å
F ×1 at 0.7001 0.1280 0.9317; neighbours 2 V at 1.90–2.01 Å
F ×1 at 0.2980 0.3721 0.5748; neighbours 2 V at 1.93 Å
F ×1 at 0.5049 0.0535 0.6983; neighbours 1 Li at 1.90 Å, 2 V at 2.00–2.02 Å
F ×1 at 0.1774 0.6925 0.3798; neighbours 1 Li at 1.91 Å, 2 V at 1.98–2.03 Å
F ×1 at 0.4826 0.9283 0.3180; neighbours 2 V at 1.96–1.98 Å, 1 Li at 2.18 Å
F ×1 at 0.7953 0.3137 0.6238; neighbours 2 V at 1.91–1.96 Å
F ×1 at 0.6881 0.6233 0.4286; neighbours 2 V at 1.90–2.01 Å
F ×1 at 0.1948 0.1174 0.4314; neighbours 2 V at 1.93–2.03 Å, 1 Li at 2.23 Å
F ×1 at 0.4979 0.5603 0.1829; neighbours 2 V at 1.92–1.96 Å
F ×1 at 0.6924 0.1928 0.3725; neighbours 2 V at 1.93 Å
F ×1 at 0.8063 0.8196 0.1175; neighbours 2 V at 1.92–1.96 Å
F ×1 at 0.3039 0.3119 0.1264; neighbours 2 V at 1.90–1.96 Å
F ×1 at 0.0098 0.4362 0.3198; neighbours 2 V at 1.92–1.95 Å
F ×1 at 0.8087 0.3786 0.0680; neighbours 2 V at 1.92 Å
F ×1 at 0.9954 0.0579 0.2003; neighbours 1 Li at 1.91 Å, 2 V at 1.98–2.02 Å
Volume 200.0 Å³ per formula unit, formation energy -3.088 eV/atom

Pr2Fe6Co8B
Space group P4_2/mnm (No. 136), 68 atoms in the conventional cell
Cell: a = 8.688 Å, c = 11.865 Å
Pr ×4 at 0.2307 0.7693 0.5000; neighbours 8 Co at 2.99–3.20 Å, 8 Fe at 3.04–3.16 Å, 2 B at 3.22 Å, 2 Pr at 3.74 Å
Pr ×4 at 0.6419 0.6419 0.5000; neighbours 1 B at 2.87 Å, 10 Co at 3.04–3.22 Å, 6 Fe at 3.05–3.35 Å, 3 Pr at 3.49–3.74 Å
Fe ×4 at 0.0000 0.5000 0.5000; neighbours 4 Co at 2.45 Å, 4 Fe at 2.56 Å, 4 Pr at 3.08–3.35 Å
Fe ×4 at 0.5000 0.5000 0.1176; neighbours 2 B at 2.07 Å, 4 Co at 2.44–2.72 Å, 5 Fe at 2.47–2.79 Å, 2 Pr at 3.16 Å
Fe ×16 at 0.9329 0.7239 0.3693; neighbours 1 B at 2.10 Å, 6 Co at 2.40–2.70 Å, 4 Fe at 2.47–3.10 Å, 2 Pr at 3.04 Å
Co ×8 at 0.1831 0.8169 0.2530; neighbours 7 Co at 2.60–2.75 Å, 5 Fe at 2.64–2.72 Å, 2 Pr at 2.99–3.04 Å
Co ×8 at 0.4025 0.5975 0.2970; neighbours 6 Co at 2.35–2.75 Å, 3 Fe at 2.44–2.52 Å, 3 Pr at 3.20 Å
Co ×16 at 0.1409 0.5362 0.3227; neighbours 6 Co at 2.35–2.60 Å, 4 Fe at 2.40–2.50 Å, 2 Pr at 3.02–3.22 Å
B ×4 at 0.8755 0.8755 0.5000; neighbours 6 Fe at 2.07–2.10 Å, 3 Pr at 2.87–3.22 Å
Volume 223.9 Å³ per formula unit, formation energy -0.099 eV/atom
Same arrangement of atoms: Dy2Fe6Co8B

K3Co
Space group I4/mmm (No. 139), 8 atoms in the conventional cell
Cell: a = 6.009 Å, c = 9.941 Å
K ×4 at 0.5000 0.0000 0.7500; neighbours 10 K at 3.90–4.97 Å, 4 Co at 3.90 Å
K ×2 at 0.0000 0.0000 0.5000; neighbours 8 K at 3.90 Å, 4 Co at 4.25 Å
Co ×2 at 0.5000 0.5000 0.5000; neighbours 12 K at 3.90–4.25 Å
Volume 179.5 Å³ per formula unit, formation energy 0.682 eV/atom
Same arrangement of atoms: Rb3In